# Polymorphs of Li2MnFeO4 (calculated, machine-learned potential, ±1.2 kcal/mol)

a) C2/c, 71.8 Å³ per formula unit, relative energy 0.3 kcal/mol
   Li: 6 O at 2.12–2.15 Å
   Li: 6 O at 2.06–2.28 Å
   Mn: 6 O at 1.92–2.22 Å
   Fe: 6 O at 2.00–2.06 Å
   O: 2 Mn at 1.92–2.22 Å, 1 Fe at 2.00 Å, 3 Li at 2.08–2.15 Å
   O: 1 Mn at 1.94 Å, 2 Fe at 2.02–2.06 Å, 3 Li at 2.06–2.28 Å

b) P-1, 71.8 Å³ per formula unit, relative energy 0.3 kcal/mol
   Li: 6 O at 2.07–2.26 Å
   Li: 6 O at 2.12–2.15 Å
   Mn: 6 O at 1.92–2.22 Å
   Fe: 6 O at 1.99–2.07 Å
   O: 2 Mn at 1.92–2.22 Å, 1 Fe at 1.99 Å, 3 Li at 2.09–2.15 Å
   O: 1 Mn at 1.95 Å, 2 Fe at 2.02–2.07 Å, 3 Li at 2.07–2.26 Å

c) I-4m2, 69.6 Å³ per formula unit, relative energy 0.0 kcal/mol
   Li: 6 O at 2.05–2.20 Å
   Li: 6 O at 2.04–2.26 Å
   Mn: 6 O at 1.92–2.04 Å
   Fe: 6 O at 1.98–2.05 Å
   O: 1 Fe at 1.98 Å, 2 Mn at 2.04 Å, 3 Li at 2.04–2.20 Å
   O: 1 Mn at 1.92 Å, 2 Fe at 2.05 Å, 3 Li at 2.05–2.26 Å